Polymorphs of Y4Al2O9 (calculated, ±2 kcal/mol)

a) P2_1/c, 200.1 Å³ per formula unit, relative energy 0.4 kcal/mol; a = 7.322 Å, b = 10.378 Å, c = 11.098 Å, β = 108.4 °
   Y: 6 to 7 O at 2.20–2.71 Å
   Al: 4 O at 1.73–1.76 Å
   O: 0 to 2 Al at 1.73–1.76 Å, 2 to 4 Y at 2.20–2.71 Å
b) P2_1/c, 201.6 Å³ per formula unit, relative energy 0.0 kcal/mol; a = 7.344 Å, b = 10.431 Å, c = 11.103 Å, β = 108.5 °
   Y: 6 to 7 O at 2.20–2.90 Å
   Al: 4 O at 1.72–1.76 Å
   O: 2 to 4 Y at 2.20–2.90 Å, 0 to 2 Al at 1.72–1.76 Å

---

Polymorphs of Y4Ga2O9 (±10 kJ/mol)

A) P2_1/c, 206.5 Å³ per formula unit, energy above the lowest 0.4 kJ/mol
   Y: 6 to 7 O at 2.19–2.75 Å
   Ga: 4 O at 1.80–1.85 Å
   O: 0 to 2 Ga at 1.80–1.85 Å, 2 to 4 Y at 2.19–2.75 Å

B) P2_1/c, 208.1 Å³ per formula unit, energy above the lowest 0.0 kJ/mol
   Y: 6 to 7 O at 2.20–3.04 Å
   Ga: 4 O at 1.80–1.85 Å
   O: 0 to 2 Ga at 1.80–1.85 Å, 2 to 4 Y at 2.20–3.04 Å

C) Pbcn, 187.3 Å³ per formula unit, energy above the lowest 62.0 kJ/mol
   Y: 7 O at 2.21–2.64 Å
   Ga: 5 O at 1.87–2.19 Å
   O: 2 to 4 Y at 2.21–2.64 Å, 0 to 2 Ga at 1.87–2.19 Å